## Relaxed crystal structure (computed, from a machine-learned potential, ±0.05 eV/atom)

FeCu2Sn
Space group Fm-3m (No. 225), 16 atoms in the conventional cell
Cell: a = 6.099 Å
Fe ×4; neighbours 8 Cu at 2.64 Å, 6 Sn at 3.05 Å
Cu ×8; neighbours 4 Sn at 2.64 Å, 4 Fe at 2.64 Å, 6 Cu at 3.05 Å
Sn ×4; neighbours 8 Cu at 2.64 Å, 6 Fe at 3.05 Å
Volume 56.7 Å³ per formula unit, formation energy 0.145 eV/atom
Same arrangement of atoms: LiHfIr2, MgAg2Zn, Er2OsCd, LuScPd2